# Relaxed crystal structures (computed, ±0.05 eV per atom)

Hf2TcCu
Space group P4/mmm (No. 123), 4 atoms in the conventional cell
Cell: a = 4.530 Å, c = 3.291 Å
Hf ×2 at 0.0000 0.5000 0.0000; neighbours 4 Cu at 2.80 Å, 4 Tc at 2.80 Å, 6 Hf at 3.20–3.29 Å
Cu ×1 at 0.5000 0.5000 0.5000; neighbours 8 Hf at 2.80 Å, 4 Tc at 3.20 Å, 2 Cu at 3.29 Å
Tc ×1 at 0.0000 0.0000 0.5000; neighbours 8 Hf at 2.80 Å, 4 Cu at 3.20 Å, 2 Tc at 3.29 Å
Volume 67.5 Å³ per formula unit, formation energy -1.32 eV per formula unit
Same arrangement of atoms: Ta2CrTc, V2MoTc, ScMnAu2, Co2AlGa

TbNiAs
Space group P-6m2 (No. 187), 3 atoms in the conventional cell
Cell: a = 4.033 Å, c = 3.858 Å
Tb ×1 at 0.0000 0.0000 0.0000; neighbours 6 Ni at 3.02 Å, 6 As at 3.02 Å, 8 Tb at 3.86–4.03 Å
Ni ×1 at 0.3333 0.6667 0.5000; neighbours 3 As at 2.33 Å, 6 Tb at 3.02 Å
As ×1 at 0.6667 0.3333 0.5000; neighbours 3 Ni at 2.33 Å, 6 Tb at 3.02 Å
Volume 54.3 Å³ per formula unit, formation energy -3.57 eV per formula unit
Same arrangement of atoms: GdNiAs, UCuSi, LiBaAs, LaCuSi


# Relaxed crystal structures (±5 kJ/mol per atom)

### CsMg6Cu
Space group P1 (No. 1), 8 atoms in the conventional cell
Cell: a = 3.304 Å, b = 7.014 Å, c = 9.192 Å, α = 97.71 °, β = 90.06 °, γ = 90.02 °
Cs ×1; neighbours 2 Cs at 3.30 Å, 2 Cu at 3.51 Å, 12 Mg at 3.76–4.66 Å
Mg ×1; neighbours 1 Cu at 2.69 Å, 9 Mg at 3.15–3.30 Å, 2 Cs at 4.11 Å
Mg ×1; neighbours 9 Mg at 3.09–3.30 Å, 2 Cs at 3.95 Å
Mg ×1; neighbours 8 Mg at 3.11–3.38 Å, 1 Cu at 3.12 Å, 4 Cs at 4.07–4.25 Å
Mg ×1; neighbours 2 Cu at 2.70 Å, 9 Mg at 3.19–3.38 Å, 1 Cs at 3.76 Å
Mg ×1; neighbours 2 Cu at 2.60 Å, 9 Mg at 3.09–3.30 Å, 1 Cs at 4.66 Å
Mg ×1; neighbours 8 Mg at 3.16–3.37 Å, 2 Cs at 3.77–3.80 Å
Cu ×1; neighbours 6 Mg at 2.60–3.12 Å, 2 Cs at 3.51 Å
Volume 211.1 Å³ per formula unit, formation energy 105 kJ/mol

### Ba12SrCa3Ru8O36
Space group P-3m1 (No. 164), 60 atoms in the conventional cell
Cell: a = 5.869 Å, c = 29.662 Å
Ba ×2; neighbours 9 O at 2.74–2.95 Å
Ba ×2; neighbours 12 O at 2.89–3.16 Å
Ba ×2; neighbours 12 O at 2.92–3.13 Å
Ba ×2; neighbours 12 O at 2.89–3.16 Å
Ba ×2; neighbours 12 O at 2.92–2.95 Å
Ba ×2; neighbours 12 O at 2.94 Å
Sr ×1; neighbours 6 O at 2.38 Å
Ca ×1; neighbours 6 O at 2.23 Å
Ca ×2; neighbours 6 O at 2.23 Å
Ru ×2; neighbours 6 O at 1.86–2.07 Å, 1 Ru at 2.71 Å
Ru ×2; neighbours 6 O at 1.87–2.04 Å, 1 Ru at 2.68 Å
Ru ×2; neighbours 6 O at 1.87–2.04 Å, 1 Ru at 2.71 Å
Ru ×2; neighbours 6 O at 1.87–2.04 Å, 1 Ru at 2.68 Å
O ×6; neighbours 2 Ru at 2.04–2.07 Å, 4 Ba at 2.74–2.94 Å
O ×6; neighbours 2 Ru at 2.04 Å, 4 Ba at 2.89–2.94 Å
O ×6; neighbours 1 Ru at 1.86 Å, 1 Sr at 2.38 Å, 3 Ba at 2.92–2.95 Å
O ×6; neighbours 1 Ru at 1.87 Å, 1 Ca at 2.23 Å, 4 Ba at 2.94–3.16 Å
O ×6; neighbours 1 Ru at 1.87 Å, 1 Ca at 2.23 Å, 4 Ba at 2.94–3.16 Å
O ×6; neighbours 1 Ru at 1.87 Å, 1 Ca at 2.23 Å, 4 Ba at 2.94–3.13 Å
Volume 884.9 Å³ per formula unit, formation energy -13334 kJ/mol

### BaZnFeF7
Space group P2_1/c (No. 14), 40 atoms in the conventional cell
Cell: a = 5.537 Å, b = 9.861 Å, c = 9.506 Å, β = 92.88 °
Ba ×4; neighbours 12 F at 2.61–3.13 Å
Zn ×4; neighbours 6 F at 1.91–2.17 Å
Fe ×4; neighbours 6 F at 1.87–1.99 Å
F ×4; neighbours 1 Fe at 1.93 Å, 1 Zn at 1.98 Å, 1 Ba at 2.95 Å
F ×4; neighbours 1 Fe at 1.90 Å, 1 Zn at 2.04 Å, 1 Ba at 2.98 Å
F ×4; neighbours 1 Fe at 1.94 Å, 1 Zn at 2.17 Å, 2 Ba at 2.87–2.92 Å
F ×4; neighbours 1 Fe at 1.87 Å, 2 Ba at 2.69–2.73 Å
F ×4; neighbours 1 Fe at 1.96 Å, 1 Zn at 2.03 Å, 2 Ba at 2.94–3.13 Å
F ×4; neighbours 1 Fe at 1.99 Å, 1 Zn at 2.05 Å, 2 Ba at 2.93 Å
F ×4; neighbours 1 Zn at 1.91 Å, 2 Ba at 2.61–2.62 Å
Volume 129.6 Å³ per formula unit, formation energy -3021 kJ/mol